# Crystal structures (calculated, ±0.05 eV/atom)

### Mg14CuTiO16
Space group Pmmm (No. 47), 32 atoms in the conventional cell
Cell: a = 4.190 Å, b = 8.444 Å, c = 8.452 Å
Mg ×1 at 0.0000 0.5000 0.5000; neighbours 6 O at 1.99–2.14 Å
Mg ×1 at 0.0000 0.5000 0.0000; neighbours 6 O at 2.08–2.11 Å
Mg ×2 at 0.5000 0.0000 0.7399; neighbours 6 O at 2.03–2.20 Å
Mg ×2 at 0.5000 0.5000 0.7480; neighbours 6 O at 2.10–2.13 Å
Mg ×2 at 0.5000 0.2479 0.5000; neighbours 6 O at 2.09–2.13 Å
Mg ×2 at 0.5000 0.2530 0.0000; neighbours 6 O at 2.09–2.14 Å
Mg ×4 at 0.0000 0.2522 0.7436; neighbours 6 O at 2.06–2.17 Å
Ti ×1 at 0.0000 0.0000 0.0000; neighbours 6 O at 1.93–2.11 Å
Cu ×1 at 0.0000 0.0000 0.5000; neighbours 6 O at 2.09–2.29 Å
O ×2 at 0.0000 0.2640 0.5000; neighbours 5 Mg at 1.99–2.10 Å, 1 Cu at 2.23 Å
O ×2 at 0.0000 0.2503 0.0000; neighbours 5 Mg at 2.09–2.17 Å, 1 Ti at 2.11 Å
O ×4 at 0.5000 0.2482 0.7507; neighbours 6 Mg at 2.10–2.13 Å
O ×1 at 0.5000 0.0000 0.5000; neighbours 4 Mg at 2.03–2.09 Å, 2 Cu at 2.09 Å
O ×1 at 0.5000 0.0000 0.0000; neighbours 2 Ti at 2.09 Å, 4 Mg at 2.14–2.20 Å
O ×1 at 0.5000 0.5000 0.5000; neighbours 6 Mg at 2.09–2.13 Å
O ×1 at 0.5000 0.5000 0.0000; neighbours 6 Mg at 2.09–2.13 Å
O ×2 at 0.0000 0.0000 0.7712; neighbours 1 Ti at 1.93 Å, 4 Mg at 2.11–2.14 Å, 1 Cu at 2.29 Å
O ×2 at 0.0000 0.5000 0.7537; neighbours 6 Mg at 2.08–2.14 Å
Volume 299.0 Å³ per formula unit, formation energy -2.966 eV/atom

### Na3PaF8
Space group I4/mmm (No. 139), 24 atoms in the conventional cell
Cell: a = 5.407 Å, c = 10.788 Å
Na ×2 at 0.5000 0.5000 0.0000; neighbours 8 F at 2.39 Å
Na ×4 at 0.5000 0.0000 0.7500; neighbours 8 F at 2.39 Å
Pa ×2 at 0.0000 0.0000 0.0000; neighbours 8 F at 2.19 Å
F ×16 at 0.7344 0.7344 0.6174; neighbours 1 Pa at 2.19 Å, 3 Na at 2.39 Å
Volume 157.7 Å³ per formula unit, formation energy -3.578 eV/atom
Same arrangement of atoms: Ba3CaI8, BaSr3I8, Ce3PrO8, Ba3SrI8

### CoTi2O5
Space group P1 (No. 1), 48 atoms in the conventional cell
Cell: a = 5.188 Å, b = 10.062 Å, c = 10.495 Å, α = 89.96 °, β = 83.49 °, γ = 89.83 °
Ti ×1 at 0.7781 0.0646 0.9535; neighbours 6 O at 1.84–2.12 Å
Ti ×1 at 0.7806 0.4493 0.9550; neighbours 6 O at 1.77–2.29 Å
Ti ×1 at 0.5552 0.9321 0.7107; neighbours 6 O at 1.79–2.23 Å
Ti ×1 at 0.5575 0.5652 0.7133; neighbours 6 O at 1.81–2.21 Å
Ti ×1 at 0.1111 0.0704 0.6220; neighbours 6 O at 1.79–2.16 Å
Ti ×1 at 0.1125 0.4336 0.6224; neighbours 6 O at 1.80–2.12 Å
Ti ×1 at 0.8994 0.5644 0.3771; neighbours 6 O at 1.84–2.16 Å
Ti ×1 at 0.8908 0.9322 0.3791; neighbours 6 O at 1.82–2.17 Å
Ti ×1 at 0.4417 0.0643 0.2906; neighbours 6 O at 1.78–2.14 Å
Ti ×1 at 0.4456 0.4393 0.2897; neighbours 6 O at 1.80–2.15 Å
Ti ×1 at 0.2302 0.9276 0.0467; neighbours 6 O at 1.83–2.17 Å
Ti ×1 at 0.3208 0.2535 0.0626; neighbours 6 O at 1.81–2.19 Å
Co ×1 at 0.6794 0.7512 0.9353; neighbours 6 O at 1.95–2.30 Å
Co ×1 at 0.6542 0.2503 0.7300; neighbours 6 O at 1.97–2.24 Å
Co ×1 at 0.0136 0.7497 0.6037; neighbours 6 O at 1.98–2.29 Å
Co ×1 at 0.9827 0.2497 0.3979; neighbours 6 O at 1.97–2.23 Å
Co ×1 at 0.3459 0.7494 0.2691; neighbours 6 O at 1.99–2.29 Å
Co ×1 at 0.2323 0.5640 0.0468; neighbours 6 O at 1.94–2.27 Å
O ×1 at 0.4829 0.5550 0.8900; neighbours 2 Ti at 1.85–2.05 Å, 2 Co at 1.98–2.30 Å
O ×1 at 0.4761 0.9467 0.8939; neighbours 3 Ti at 1.93–2.12 Å, 1 Co at 2.29 Å
O ×1 at 0.6038 0.2437 0.9292; neighbours 3 Ti at 1.91–2.29 Å, 1 Co at 2.08 Å
O ×1 at 0.9013 0.6087 0.9872; neighbours 1 Ti at 1.77 Å, 2 Co at 1.94 Å
O ×1 at 0.9205 0.8916 0.9862; neighbours 2 Ti at 1.83–1.93 Å, 1 Co at 2.00 Å
O ×1 at 0.4164 0.3874 0.6771; neighbours 2 Ti at 1.80–1.99 Å, 1 Co at 1.97 Å
O ×1 at 0.4119 0.1132 0.6796; neighbours 2 Ti at 1.79–2.01 Å, 1 Co at 1.98 Å
O ×1 at 0.6917 0.7522 0.7379; neighbours 2 Ti at 1.97–2.04 Å, 2 Co at 2.06 Å
O ×1 at 0.8634 0.4322 0.7726; neighbours 3 Ti at 1.92–2.21 Å, 1 Co at 2.20 Å
O ×1 at 0.8616 0.0634 0.7738; neighbours 3 Ti at 1.89–2.23 Å, 1 Co at 2.24 Å
O ×1 at 0.8104 0.9449 0.5625; neighbours 3 Ti at 1.93–2.16 Å, 1 Co at 2.29 Å
O ×1 at 0.8198 0.5596 0.5632; neighbours 3 Ti at 1.95–2.12 Å, 1 Co at 2.23 Å
O ×1 at 0.9747 0.2490 0.5944; neighbours 2 Ti at 1.96–2.03 Å, 2 Co at 2.06 Å
O ×1 at 0.2564 0.8884 0.6511; neighbours 2 Ti at 1.79–2.01 Å, 1 Co at 1.98 Å
O ×1 at 0.2573 0.6115 0.6520; neighbours 2 Ti at 1.81–1.98 Å, 1 Co at 1.98 Å
O ×1 at 0.7398 0.3882 0.3529; neighbours 2 Ti at 1.80–1.99 Å, 1 Co at 1.97 Å
O ×1 at 0.7360 0.1141 0.3492; neighbours 2 Ti at 1.78–2.04 Å, 1 Co at 1.98 Å
O ×1 at 0.0225 0.7530 0.4065; neighbours 2 Ti at 1.96–2.04 Å, 2 Co at 2.06–2.08 Å
O ×1 at 0.1931 0.4332 0.4377; neighbours 3 Ti at 1.92–2.16 Å, 1 Co at 2.21 Å
O ×1 at 0.1889 0.0622 0.4370; neighbours 3 Ti at 1.90–2.17 Å, 1 Co at 2.23 Å
O ×1 at 0.1517 0.5609 0.2364; neighbours 2 Ti at 1.86–2.08 Å, 2 Co at 1.99–2.19 Å
O ×1 at 0.1384 0.9442 0.2297; neighbours 3 Ti at 1.91–2.14 Å, 1 Co at 2.29 Å
O ×1 at 0.2894 0.2485 0.2500; neighbours 3 Ti at 1.96–2.15 Å, 1 Co at 2.09 Å
O ×1 at 0.5969 0.6115 0.3133; neighbours 2 Ti at 1.84–1.93 Å, 1 Co at 1.99 Å
O ×1 at 0.5884 0.8889 0.3169; neighbours 2 Ti at 1.82–1.95 Å, 1 Co at 1.99 Å
O ×1 at 0.0763 0.1187 0.0175; neighbours 3 Ti at 1.84–2.11 Å
O ×1 at 0.0833 0.3701 0.0141; neighbours 2 Ti at 1.81–1.92 Å, 1 Co at 2.14 Å
O ×1 at 0.3699 0.7619 0.0733; neighbours 1 Ti at 1.85 Å, 3 Co at 2.04–2.15 Å
O ×1 at 0.5320 0.4188 0.1062; neighbours 3 Ti at 1.94–2.07 Å, 1 Co at 2.27 Å
O ×1 at 0.5137 0.0673 0.1033; neighbours 4 Ti at 1.96–2.19 Å
Volume 90.7 Å³ per formula unit, formation energy -2.778 eV/atom

### MoRh3
Space group P-6m2 (No. 187), 4 atoms in the conventional cell
Cell: a = 2.725 Å, c = 8.724 Å
Mo ×1 at 0.0000 0.0000 0.5000; neighbours 6 Rh at 2.66 Å, 6 Mo at 2.73 Å
Rh ×1 at 0.0000 0.0000 0.0000; neighbours 12 Rh at 2.72 Å
Rh ×2 at 0.6667 0.3333 0.7460; neighbours 3 Mo at 2.66 Å, 9 Rh at 2.72 Å
Volume 56.1 Å³ per formula unit, formation energy -0.086 eV/atom
Same arrangement of atoms: LiZn3, Co3Ir, Cu3Ge, Ti3Al

### Cu2S
Space group Fm-3m (No. 225), 12 atoms in the conventional cell
Cell: a = 5.550 Å
Cu ×8 at 0.2500 0.7500 0.7500; neighbours 4 S at 2.40 Å
S ×4 at 0.0000 0.5000 0.0000; neighbours 8 Cu at 2.40 Å
Volume 42.7 Å³ per formula unit, formation energy -0.238 eV/atom
Same arrangement of atoms: TbO2, PrO2, BaF2, PbF2

### Sr16Fe16O47
Space group I4/mmm (No. 139), 158 atoms in the conventional cell
Cell: a = 10.830 Å, c = 15.309 Å
Sr ×8 at 0.0000 0.7416 0.0000; neighbours 11 O at 2.62–2.73 Å
Sr ×16 at 0.7483 0.0000 0.2507; neighbours 12 O at 2.69–2.82 Å
Sr ×8 at 0.5000 0.7496 0.0000; neighbours 12 O at 2.69–2.72 Å
Fe ×8 at 0.5000 0.0000 0.3746; neighbours 6 O at 1.90–1.92 Å
Fe ×4 at 0.5000 0.5000 0.3673; neighbours 5 O at 1.85 Å
Fe ×16 at 0.2506 0.7494 0.1244; neighbours 6 O at 1.90–2.01 Å
Fe ×4 at 0.5000 0.5000 0.8767; neighbours 6 O at 1.89 Å
O ×16 at 0.8804 0.8804 0.1163; neighbours 2 Fe at 1.85–2.01 Å, 4 Sr at 2.67–2.82 Å
O ×4 at 0.5000 0.0000 0.5000; neighbours 2 Fe at 1.92 Å, 4 Sr at 2.62–2.71 Å
O ×8 at 0.2500 0.7500 0.7500; neighbours 2 Fe at 1.92 Å, 4 Sr at 2.71 Å
O ×4 at 0.0000 0.0000 0.2533; neighbours 2 Fe at 1.85–1.89 Å, 4 Sr at 2.73 Å
O ×32 at 0.6242 0.1244 0.3745; neighbours 2 Fe at 1.90–1.93 Å, 4 Sr at 2.67–2.72 Å
O ×16 at 0.3768 0.6232 0.8751; neighbours 2 Fe at 1.89–1.93 Å, 4 Sr at 2.70 Å
O ×4 at 0.0000 0.5000 0.2500; neighbours 2 Fe at 1.91 Å, 4 Sr at 2.69 Å
O ×8 at 0.2520 0.7480 0.0000; neighbours 2 Fe at 1.90 Å, 4 Sr at 2.69–2.73 Å
O ×2 at 0.5000 0.5000 0.0000; neighbours 2 Fe at 1.89 Å, 4 Sr at 2.70 Å
Volume 897.8 Å³ per formula unit, formation energy -2.276 eV/atom

### MoW3Te2Se4S2
Space group P3m1 (No. 156), 12 atoms in the conventional cell
Cell: a = 3.295 Å, c = 35.866 Å
Te ×1 at 0.3333 0.6667 0.3339; neighbours 3 Mo at 2.68 Å, 6 Te at 3.30 Å
Te ×1 at 0.3333 0.6667 0.2286; neighbours 3 Mo at 2.68 Å, 6 Te at 3.30 Å
Mo ×1 at 0.6667 0.3333 0.2812; neighbours 6 Te at 2.68 Å, 6 Mo at 3.30 Å
W ×1 at 0.3333 0.6667 0.0964; neighbours 6 S at 2.44 Å
W ×1 at 0.3333 0.6667 0.4723; neighbours 6 Se at 2.53 Å
W ×1 at 0.6667 0.3333 0.6530; neighbours 6 Se at 2.53 Å
Se ×1 at 0.3333 0.6667 0.6994; neighbours 3 W at 2.53 Å
Se ×1 at 0.6667 0.3333 0.4259; neighbours 3 W at 2.53 Å
Se ×1 at 0.6667 0.3333 0.5188; neighbours 3 W at 2.53 Å
Se ×1 at 0.3333 0.6667 0.6066; neighbours 3 W at 2.53 Å
S ×1 at 0.6667 0.3333 0.0539; neighbours 3 W at 2.44 Å
S ×1 at 0.6667 0.3333 0.1388; neighbours 3 W at 2.44 Å
Volume 337.3 Å³ per formula unit, formation energy -0.564 eV/atom

### Pr2S3
Space group I-42d (No. 122), 80 atoms in the conventional cell
Cell: a = 8.518 Å, c = 25.475 Å
Pr ×8 at 0.2500 0.1205 0.3750; neighbours 8 S at 2.85–3.08 Å
Pr ×16 at 0.8626 0.2585 0.9609; neighbours 8 S at 2.81–3.19 Å
Pr ×8 at 0.0000 0.5000 0.4154; neighbours 8 S at 2.83–3.03 Å
S ×16 at 0.9271 0.1814 0.3953; neighbours 5 Pr at 2.81–3.03 Å
S ×16 at 0.3243 0.4288 0.4332; neighbours 6 Pr at 2.84–3.19 Å
S ×16 at 0.4196 0.6700 0.2337; neighbours 5 Pr at 2.82–3.03 Å
Volume 115.5 Å³ per formula unit, formation energy -2.406 eV/atom
Same arrangement of atoms: Tb2S3, Pu2Se3, Y2Se3, Nd2S3